Relaxed crystal structures (computed, machine-learned potential, ±0.05 eV/atom)

NaBa2Cd
Space group Imm2 (No. 44), 8 atoms in the conventional cell
Cell: a = 4.602 Å, b = 10.652 Å, c = 7.445 Å
Ba ×4 at 0.5000 0.7009 0.6838; neighbours 3 Cd at 3.58–3.77 Å, 4 Na at 3.94–4.49 Å, 7 Ba at 4.28–4.60 Å
Na ×2 at 0.5000 0.5000 0.2143; neighbours 2 Cd at 3.21 Å, 8 Ba at 3.94–4.49 Å
Cd ×2 at 0.0000 0.5000 0.9133; neighbours 2 Na at 3.21 Å, 6 Ba at 3.58–3.77 Å
Volume 182.5 Å³ per formula unit, formation energy -0.071 eV/atom

MgV6O15
Space group Cm (No. 8), 44 atoms in the conventional cell
Cell: a = 14.973 Å, b = 3.630 Å, c = 10.205 Å, β = 107.14 °
Mg ×2 at 0.0727 0.5000 0.3271; neighbours 5 O at 1.97–2.45 Å
V ×2 at 0.3772 0.5000 0.8755; neighbours 6 O at 1.59–2.30 Å
V ×2 at 0.1138 0.0000 0.1028; neighbours 6 O at 1.66–2.22 Å
V ×2 at 0.2150 0.5000 0.5898; neighbours 6 O at 1.63–2.67 Å
V ×2 at 0.1664 0.5000 0.9001; neighbours 6 O at 1.57–2.33 Å
V ×2 at 0.3378 0.0000 0.1000; neighbours 6 O at 1.62–2.31 Å
V ×2 at 0.2862 0.0000 0.4053; neighbours 6 O at 1.57–2.73 Å
O ×2 at 0.3155 0.5000 0.0565; neighbours 4 V at 1.87–2.33 Å
O ×2 at 0.3960 0.5000 0.7304; neighbours 2 V at 1.59–2.67 Å
O ×2 at 0.2439 0.5000 0.4129; neighbours 3 V at 1.93–1.98 Å, 1 Mg at 2.45 Å
O ×2 at 0.1350 0.5000 0.0854; neighbours 3 V at 1.86–2.08 Å
O ×2 at 0.2381 0.5000 0.7864; neighbours 3 V at 1.80–2.01 Å
O ×2 at 0.1014 0.5000 0.5282; neighbours 1 V at 1.63 Å, 1 Mg at 1.97 Å
O ×2 at 0.0647 0.5000 0.7970; neighbours 1 V at 1.57 Å
O ×2 at 0.4407 0.0000 0.2115; neighbours 1 V at 1.62 Å, 1 Mg at 1.98 Å
O ×2 at 0.0043 0.0000 0.0005; neighbours 2 V at 1.66–1.95 Å
O ×2 at 0.3961 0.0000 0.4584; neighbours 1 V at 1.57 Å
O ×2 at 0.2637 0.0000 0.2223; neighbours 3 V at 1.80–2.22 Å
O ×2 at 0.3691 0.0000 0.9231; neighbours 3 V at 1.89–1.99 Å
O ×2 at 0.2516 0.0000 0.5780; neighbours 3 V at 1.91–1.98 Å
O ×2 at 0.1001 0.0000 0.2674; neighbours 2 V at 1.75–2.73 Å, 2 Mg at 1.99 Å
O ×2 at 0.1853 0.0000 0.9600; neighbours 4 V at 1.91–2.31 Å
Volume 265.0 Å³ per formula unit, formation energy -2.436 eV/atom

CdNCl3
Space group P2_1/c (No. 14), 20 atoms in the conventional cell
Cell: a = 3.755 Å, b = 8.780 Å, c = 15.220 Å, β = 101.93 °
Cd ×4 at 0.3075 0.6565 0.5653; neighbours 5 Cl at 2.51–2.68 Å, 1 N at 2.51 Å
N ×4 at 0.4524 0.6896 0.7328; neighbours 1 Cl at 1.58 Å, 1 Cd at 2.51 Å
Cl ×4 at 0.6569 0.6022 0.8195; neighbours 1 N at 1.58 Å
Cl ×4 at 0.8321 0.4496 0.6001; neighbours 3 Cd at 2.63–2.68 Å
Cl ×4 at 0.7998 0.8456 0.5531; neighbours 2 Cd at 2.51 Å
Volume 122.7 Å³ per formula unit, formation energy -0.162 eV/atom

Na2LaScP2SO12
Space group P1 (No. 1), 114 atoms in the conventional cell
Cell: a = 8.917 Å, b = 8.935 Å, c = 22.377 Å, α = 90.28 °, β = 90.07 °, γ = 119.36 °
Na: neighbours 5 to 8 O at 2.20–3.03 Å
La: neighbours 7 to 8 O at 2.35–3.41 Å
Sc: neighbours 6 to 7 O at 1.97–2.33 Å
P: neighbours 4 O at 1.52–1.57 Å
S: neighbours 4 O at 1.45–1.50 Å
O: neighbours 0 to 1 S at 1.45–1.50 Å, 0 to 1 Sc at 1.97–2.33 Å, 0 to 1 P at 1.52–1.57 Å, 0 to 2 Na at 2.20–3.03 Å, 0 to 2 La at 2.35–3.41 Å
Volume 259.0 Å³ per formula unit, formation energy -2.815 eV/atom

TlCoCl3
Space group P6_3cm (No. 185), 30 atoms in the conventional cell
Cell: a = 11.800 Å, c = 5.987 Å
Tl ×6 at 0.0000 0.6652 0.2529; neighbours 9 Cl at 3.27–3.45 Å
Co ×4 at 0.6667 0.3333 0.5499; neighbours 6 Cl at 2.43 Å
Co ×2 at 0.0000 0.0000 0.4340; neighbours 6 Cl at 2.43–2.44 Å
Cl ×6 at 0.1628 0.0000 0.1818; neighbours 2 Co at 2.43–2.44 Å, 3 Tl at 3.27–3.45 Å
Cl ×12 at 0.1712 0.6679 0.8014; neighbours 2 Co at 2.43 Å, 3 Tl at 3.37–3.42 Å
Volume 120.3 Å³ per formula unit, formation energy -1.094 eV/atom

YZn2
Space group P6_3/mmc (No. 194), 12 atoms in the conventional cell
Cell: a = 5.525 Å, c = 8.673 Å
Y ×4 at 0.6667 0.3333 0.9422; neighbours 12 Zn at 3.10–3.23 Å, 4 Y at 3.33 Å
Zn ×2 at 0.0000 0.0000 0.0000; neighbours 6 Zn at 2.70 Å, 6 Y at 3.23 Å
Zn ×6 at 0.1687 0.3374 0.7500; neighbours 6 Zn at 2.70–2.80 Å, 6 Y at 3.10–3.23 Å
Volume 57.3 Å³ per formula unit, formation energy -0.339 eV/atom

CaHo2Ge4O12
Space group Cmme (No. 67), 76 atoms in the conventional cell
Cell: a = 14.097 Å, b = 14.127 Å, c = 5.043 Å
Ca ×4 at 0.0000 0.0000 0.0000; neighbours 6 O at 2.26–2.57 Å
Ho ×4 at 0.2500 0.7500 0.0000; neighbours 6 O at 2.19–2.43 Å
Ho ×4 at 0.2500 0.0000 0.0000; neighbours 8 O at 2.31–2.40 Å
Ge ×16 at 0.8857 0.6356 0.4956; neighbours 4 O at 1.71–1.81 Å
O ×8 at 0.0000 0.6306 0.6462; neighbours 2 Ge at 1.78 Å, 1 Ca at 2.57 Å
O ×8 at 0.1266 0.2500 0.6636; neighbours 2 Ge at 1.81 Å, 1 Ho at 2.43 Å
O ×16 at 0.1227 0.0545 0.7540; neighbours 1 Ge at 1.71 Å, 1 Ca at 2.26 Å, 1 Ho at 2.31 Å
O ×16 at 0.6929 0.1344 0.7575; neighbours 1 Ge at 1.72 Å, 2 Ho at 2.19–2.40 Å
Volume 251.1 Å³ per formula unit, formation energy -2.746 eV/atom

Nd2CO5
Space group Cmcm (No. 63), 32 atoms in the conventional cell
Cell: a = 3.897 Å, b = 6.971 Å, c = 15.539 Å
Nd ×8 at 0.0000 0.1654 0.4053; neighbours 8 O at 2.35–2.74 Å
C ×4 at 0.0000 0.4262 0.2500; neighbours 3 O at 1.27–1.29 Å
O ×8 at 0.0000 0.4869 0.6768; neighbours 1 C at 1.29 Å, 3 Nd at 2.56–2.74 Å
O ×4 at 0.0000 0.2439 0.2500; neighbours 1 C at 1.27 Å, 2 Nd at 2.47 Å
O ×8 at 0.0000 0.1649 0.9429; neighbours 4 Nd at 2.35–2.37 Å
Volume 105.5 Å³ per formula unit, formation energy -3.075 eV/atom

Relaxed crystal structure (±0.7 kcal/mol per atom)

### Li4Ni2Si3O10
Space group C2/c (No. 15), 76 atoms in the conventional cell
Cell: a = 8.971 Å, b = 5.419 Å, c = 16.507 Å, β = 97.98 °
Li ×8 at 0.2454 0.0771 0.9475; neighbours 4 O at 1.90–2.07 Å
Li ×8 at 0.3058 0.8708 0.7771; neighbours 4 O at 1.95–2.20 Å
Si ×8 at 0.4345 0.0949 0.5985; neighbours 4 O at 1.61–1.65 Å
Si ×4 at 0.5000 0.3845 0.7500; neighbours 4 O at 1.59–1.64 Å
Ni ×8 at 0.9030 0.0935 0.9196; neighbours 5 O at 2.01–2.07 Å
O ×8 at 0.1173 0.0365 0.7054; neighbours 1 Si at 1.59 Å, 2 Li at 1.95–2.12 Å, 1 Ni at 2.07 Å
O ×8 at 0.2939 0.9208 0.5655; neighbours 1 Si at 1.61 Å, 2 Li at 1.90–1.94 Å, 1 Ni at 2.04 Å
O ×8 at 0.4035 0.9575 0.8899; neighbours 1 Si at 1.62 Å, 2 Li at 1.93–2.00 Å, 1 Ni at 2.03 Å
O ×8 at 0.3974 0.1943 0.6884; neighbours 2 Si at 1.64–1.65 Å, 1 Li at 2.20 Å
O ×8 at 0.5648 0.3458 0.9556; neighbours 1 Si at 1.63 Å, 2 Ni at 2.01–2.07 Å, 1 Li at 2.07 Å
Volume 198.7 Å³ per formula unit, formation energy -1111 kcal/mol